# Relaxed crystal structure (computed, machine-learned potential, ±0.03 eV per atom)

### CaCdMn9O10
Space group P1 (No. 1), 21 atoms in the conventional cell
Cell: a = 5.525 Å, b = 6.346 Å, c = 8.409 Å, α = 77.24 °, β = 75.42 °, γ = 70.12 °
Ca ×1 at 0.9974 0.2617 0.8122; neighbours 4 O at 2.22–2.32 Å
Mn ×1 at 0.4999 0.2594 0.2947; neighbours 6 O at 2.12–2.48 Å
Mn ×1 at 0.0037 0.9359 0.1354; neighbours 6 O at 2.17–2.30 Å
Mn ×1 at 0.5275 0.6240 0.9817; neighbours 5 O at 2.12–2.22 Å
Mn ×1 at 0.9966 0.0999 0.4628; neighbours 5 O at 2.08–2.22 Å
Mn ×1 at 0.0123 0.4249 0.1564; neighbours 5 O at 2.09–2.27 Å
Mn ×1 at 0.5076 0.7717 0.2987; neighbours 6 O at 2.13–2.31 Å
Mn ×1 at 0.4873 0.9224 0.6325; neighbours 5 O at 2.13–2.19 Å
Mn ×1 at 0.0083 0.6015 0.4721; neighbours 6 O at 2.17–2.27 Å
Mn ×1 at 0.0077 0.7619 0.8103; neighbours 4 O at 2.00–2.22 Å
Cd ×1 at 0.5023 0.3976 0.6621; neighbours 3 O at 2.34–2.48 Å
O ×1 at 0.7886 0.7449 0.0616; neighbours 5 Mn at 2.09–2.22 Å
O ×1 at 0.7559 0.4401 0.3952; neighbours 5 Mn at 2.15–2.48 Å, 1 Cd at 2.34 Å
O ×1 at 0.7775 0.2859 0.0707; neighbours 4 Mn at 2.12–2.21 Å, 1 Ca at 2.22 Å
O ×1 at 0.7519 0.9342 0.3920; neighbours 6 Mn at 2.18–2.31 Å
O ×1 at 0.2617 0.6018 0.2206; neighbours 6 Mn at 2.17–2.28 Å
O ×1 at 0.2363 0.8984 0.8789; neighbours 4 Mn at 2.00–2.23 Å, 1 Ca at 2.26 Å
O ×1 at 0.7769 0.6374 0.7304; neighbours 4 Mn at 2.01–2.24 Å, 1 Ca at 2.32 Å
O ×1 at 0.2440 0.0968 0.2314; neighbours 5 Mn at 2.08–2.30 Å
O ×1 at 0.2428 0.7738 0.5532; neighbours 5 Mn at 2.15–2.27 Å, 1 Cd at 2.44 Å
O ×1 at 0.2328 0.2526 0.5438; neighbours 4 Mn at 2.17–2.24 Å, 1 Ca at 2.31 Å, 1 Cd at 2.48 Å
Volume 265.3 Å³ per formula unit, formation energy -39.43 eV per formula unit